# Relaxed crystal structures (calculated, from a machine-learned potential, ±0.03 eV/atom)

MgV4O8
Space group Pm (No. 6), 13 atoms in the conventional cell
Cell: a = 5.022 Å, b = 2.976 Å, c = 9.066 Å, β = 91.04 °
Mg ×1 at 0.4408 0.5000 0.9253
V ×1 at 0.4398 0.5000 0.6190
V ×1 at 0.0506 0.5000 0.1514
V ×1 at 0.5518 0.0000 0.3593
V ×1 at 0.9471 0.0000 0.8496
O ×1 at 0.2899 0.0000 0.5154
O ×1 at 0.8113 0.5000 0.9823
O ×1 at 0.2236 0.0000 0.0158
O ×1 at 0.6995 0.5000 0.4884
O ×1 at 0.8746 0.0000 0.2375
O ×1 at 0.5889 0.0000 0.7599
O ×1 at 0.1465 0.5000 0.7598
O ×1 at 0.3606 0.5000 0.2531
Volume 135.5 Å³ per formula unit, formation energy -2.553 eV/atom

MgV4O8
Space group Imm2 (No. 44), 26 atoms in the conventional cell
Cell: a = 5.942 Å, b = 6.059 Å, c = 7.969 Å
Mg ×2 at 0.0000 0.0000 0.1254
V ×4 at 0.5000 0.7570 0.0085
V ×4 at 0.7486 0.5000 0.2353
O ×4 at 0.0000 0.2781 0.2567
O ×4 at 0.2249 0.5000 0.4894
O ×4 at 0.7237 0.5000 0.0147
O ×4 at 0.5000 0.2902 0.2451
Volume 143.4 Å³ per formula unit, formation energy -2.560 eV/atom

MgV2O4
Space group Imma (No. 74), 28 atoms in the conventional cell
Cell: a = 5.915 Å, b = 5.943 Å, c = 8.370 Å
Mg ×4 at 0.0000 0.5000 0.0000
V ×4 at 0.2500 0.2500 0.7500
V ×4 at 0.0000 0.2500 0.3799
O ×8 at 0.7598 0.2500 0.9874
O ×8 at 0.0000 0.4859 0.7528
Volume 73.5 Å³ per formula unit, formation energy -2.663 eV/atom

MgV3O6
Space group P1 (No. 1), 10 atoms in the conventional cell
Cell: a = 4.909 Å, b = 5.031 Å, c = 5.166 Å, α = 102.61 °, β = 103.89 °, γ = 112.97 °
Mg ×1 at 0.3379 0.6172 0.0341
V ×1 at 0.9840 0.9900 0.0023
V ×1 at 0.1930 0.8366 0.5285
V ×1 at 0.8292 0.2085 0.4775
O ×1 at 0.1737 0.2009 0.7563
O ×1 at 0.9657 0.6283 0.7431
O ×1 at 0.5693 0.9267 0.7398
O ×1 at 0.0660 0.4092 0.2657
O ×1 at 0.3795 0.0201 0.2676
O ×1 at 0.7979 0.8038 0.2477
Volume 106.9 Å³ per formula unit, formation energy -2.598 eV/atom

MgV4O10
Space group P-1 (No. 2), 15 atoms in the conventional cell
Cell: a = 4.874 Å, b = 6.493 Å, c = 6.560 Å, α = 79.67 °, β = 88.26 °, γ = 89.32 °
Mg ×1 at 0.0000 0.5000 0.5000
V ×2 at 0.4465 0.3023 0.7986
V ×2 at 0.5810 0.1923 0.3390
O ×2 at 0.5379 0.2213 0.0449
O ×2 at 0.4925 0.1042 0.6388
O ×2 at 0.1153 0.3445 0.7847
O ×2 at 0.9010 0.2373 0.3725
O ×2 at 0.6082 0.5359 0.6744
Volume 204.1 Å³ per formula unit, formation energy -2.460 eV/atom

MgV8O24
Space group P1 (No. 1), 66 atoms in the conventional cell
Cell: a = 8.051 Å, b = 10.131 Å, c = 10.599 Å, α = 96.23 °, β = 90.01 °, γ = 90.19 °
Mg: neighbours 5 O at 1.94–2.58 Å
V: neighbours 4 to 6 O at 1.58–2.61 Å
O: neighbours 0 to 1 O at 1.21 Å, 0 to 4 V at 1.58–2.61 Å, 0 to 1 Mg at 1.94–2.58 Å
Volume 429.7 Å³ per formula unit, formation energy -2.090 eV/atom

MgV3O8
Space group P1 (No. 1), 24 atoms in the conventional cell
Cell: a = 6.690 Å, b = 6.721 Å, c = 7.716 Å, α = 67.79 °, β = 67.97 °, γ = 79.76 °
Mg ×1 at 0.6981 0.0686 0.2967
Mg ×1 at 0.9341 0.2965 0.7056
V ×1 at 0.6221 0.6227 0.2225
V ×1 at 0.3801 0.3790 0.7744
V ×1 at 0.1892 0.1845 0.2872
V ×1 at 0.8163 0.8094 0.7128
V ×1 at 0.0679 0.7090 0.2974
V ×1 at 0.2795 0.9189 0.7384
O ×1 at 0.8023 0.1993 0.0011
O ×1 at 0.2007 0.8150 0.9824
O ×1 at 0.0116 0.0106 0.3057
O ×1 at 0.9922 0.9843 0.6955
O ×1 at 0.7754 0.7599 0.2771
O ×1 at 0.2427 0.2274 0.7165
O ×1 at 0.3686 0.0536 0.4020
O ×1 at 0.0630 0.3931 0.3709
O ×1 at 0.6042 0.9342 0.6332
O ×1 at 0.9478 0.6277 0.5976
O ×1 at 0.3587 0.7008 0.2843
O ×1 at 0.6532 0.3646 0.3210
O ×1 at 0.6392 0.3380 0.6829
O ×1 at 0.3117 0.6421 0.6977
O ×1 at 0.3297 0.2972 0.0395
O ×1 at 0.7117 0.6638 0.9578
Volume 148.7 Å³ per formula unit, formation energy -2.426 eV/atom

MgVO3
Space group Cmmm (No. 65), 20 atoms in the conventional cell
Cell: a = 5.082 Å, b = 10.213 Å, c = 5.242 Å
Mg ×4 at 0.5000 0.8272 0.0000
V ×4 at 0.0000 0.8257 0.5000
O ×8 at 0.2500 0.7500 0.2730
O ×2 at 0.0000 0.0000 0.5000
O ×2 at 0.5000 0.0000 0.0000
Volume 68.0 Å³ per formula unit, formation energy -2.463 eV/atom